Crystal structures (calculated, ±0.05 eV per atom)

### KSmFe4O12
Space group P4/mmm (No. 123), 18 atoms in the conventional cell
Cell: a = 5.264 Å, c = 7.440 Å
K ×1 at 0.5000 0.5000 0.5000
Sm ×1 at 0.0000 0.0000 0.0000
Fe ×4 at 0.0000 0.5000 0.7450
O ×8 at 0.2403 0.7597 0.7650
O ×2 at 0.0000 0.5000 0.0000
O ×2 at 0.0000 0.5000 0.5000
Volume 206.2 Å³ per formula unit, formation energy -23.73 eV per formula unit
Same arrangement of atoms: KEuFe4O12, BaCaFe4O12, CaNi4EuO12, BaEuW4O12

### KSrSmFeO6
Space group F-43m (No. 216), 40 atoms in the conventional cell
Cell: a = 8.109 Å
K ×4 at 0.5000 0.5000 0.0000
Sr ×4 at 0.5000 0.5000 0.5000
Sm ×4 at 0.7500 0.7500 0.7500
Fe ×4 at 0.2500 0.7500 0.7500
O ×24 at 0.9774 0.2500 0.7500
Volume 133.3 Å³ per formula unit, formation energy -21.78 eV per formula unit
Same arrangement of atoms: NaPrZrVO6, BaSrSmVO6, PrEuCrHfO6, NaCaZrNbO6

### KFeP
Space group F-43m (No. 216), 12 atoms in the conventional cell
Cell: a = 6.386 Å
K ×4 at 0.0000 0.5000 0.5000
Fe ×4 at 0.2500 0.7500 0.7500
P ×4 at 0.5000 0.5000 0.5000
Volume 65.1 Å³ per formula unit, formation energy 1.52 eV per formula unit
Same arrangement of atoms: HoNiSb, KMnRu, WFeSi, LiCaRh

### KFe2P2
Space group I4/mmm (No. 139), 10 atoms in the conventional cell
Cell: a = 3.781 Å, c = 12.622 Å
K ×2 at 0.5000 0.5000 0.5000
Fe ×4 at 0.5000 0.0000 0.7500
P ×4 at 0.5000 0.5000 0.8416
Volume 90.2 Å³ per formula unit, formation energy -2.30 eV per formula unit
Same arrangement of atoms: BaZn2As2, BaRh2P2

* * *

Crystal structure (±0.7 kcal/mol per atom)

### K2FeP2Se6
Space group P2_1/c (No. 14), 22 atoms in the conventional cell
Cell: a = 6.399 Å, b = 12.756 Å, c = 8.584 Å, β = 123.05 °
K ×4; neighbours 10 Se at 3.30–4.20 Å
Fe ×2; neighbours 6 Se at 2.65–2.73 Å
P ×4; neighbours 3 Se at 2.17 Å, 1 P at 2.22 Å
Se ×4; neighbours 1 P at 2.18 Å, 1 Fe at 2.73 Å, 4 K at 3.34–3.95 Å
Se ×4; neighbours 1 P at 2.17 Å, 1 Fe at 2.67 Å, 3 K at 3.30–4.20 Å
Se ×4; neighbours 1 P at 2.18 Å, 1 Fe at 2.65 Å, 3 K at 3.42–3.56 Å
Volume 293.6 Å³ per formula unit, formation energy -165 kcal/mol